Solid-state reactions, energies at 0 K (computed, machine-learned potential)

4 AlI3 + 3 ZrF4 ⟶ 4 AlF3 + 3 ZrI4
Formation energies (kcal/mol): AlI3 -72; ZrF4 -459; AlF3 -362; ZrI4 -119.
ΔE = 4×(-362) + 3×(-119) − 4×(-72) − 3×(-459) = -140 ± 5 kcal/mol

Rb2Te + BaI2 ⟶ 2 RbI + BaTe
Formation energies (kcal/mol): Rb2Te -81.1; BaI2 -145.8; RbI -79.7; BaTe -96.9.
ΔE = 2×(-79.7) + 1×(-96.9) − 1×(-81.1) − 1×(-145.8) ≈ -29 ± 4 kcal/mol

2 LiI + Cs2Se ⟶ Li2Se + 2 CsI
Formation energies (kcal/mol): LiI -65; Cs2Se -89; Li2Se -101; CsI -83.
ΔE = 1×(-101) + 2×(-83) − 2×(-65) − 1×(-89) = -48 ± 5 kcal/mol

Bond lengths by coordination number

- Al–I: neighbours 6, average length, median 2.73 Å, average length, middle 80% 2.72–2.75 Å, crystals 17, example CsRb2AlI6
- Ga–I: neighbours 6, average length, median 2.76 Å, average length, middle 80% 2.75–2.83 Å, crystals 20, example K2HgGaI6
- In–I: neighbours 6, average length, median 2.93 Å, average length, middle 80% 2.87–3.23 Å, crystals 42, example K2InSbI6
- Tl–I: neighbours 6, average length, median 3.15 Å, average length, middle 80% 2.92–3.27 Å, crystals 39, example TlI

Lowest-energy products of mixtures of solids, 0 K

AlI3 + GeI4: no products of lower energy found
ZnCl2 + PbCl2: no products of lower energy found
Pm2Se3 + Tm2Se3: no products of lower energy found
3 As2O5 + 10 Y = 6 As + 5 Y2O3   -71.32 ± 0.6 eV

Solid-state reactions, energies at 0 K

AlI3 + LuN → AlN + LuI3
Formation energies (kcal/mol): AlI3 -72; LuN -92; AlN -75; LuI3 -133.
ΔE = 1×(-75) + 1×(-133) − 1×(-72) − 1×(-92) = -44 ± 5 kcal/mol

Cs2Te + 2 AgCl → 2 CsCl + Ag2Te
Formation energies (kcal/mol): Cs2Te -84.7; AgCl -30.5; CsCl -106.1; Ag2Te -7.9.
ΔE = 2×(-106.1) + 1×(-7.9) − 1×(-84.7) − 2×(-30.5) ≈ -74 ± 5 kcal/mol